Mixtures of solids and their lowest-energy products at 0 K (calculated, from a machine-learned potential)

Tm2Se3 + 2 Cs -> Cs2Se + 2 TmSe
Formation energies (kcal/mol): Tm2Se3 -246.0; Cs 0.0; Cs2Se -89.4; TmSe -93.1.
ΔE = 1×(-89.4) + 2×(-93.1) − 1×(-246.0) − 2×(0.0) ≈ -30 ± 6 kcal/mol

MgI2 + AsI3: no products of lower energy found

TlF3 + 3 Li -> Tl + 3 LiF
Formation energies (kcal/mol): TlF3 -175; Li 0; Tl 0; LiF -148.
ΔE = 1×(0) + 3×(-148) − 1×(-175) − 3×(0) = -269 ± 3 kcal/mol

Tm2Se3 + In: no products of lower energy found

IrI3 + TbI3: no products of lower energy found

CaBr2 + CoBr2: no products of lower energy found

AlCl3 + ScCl3: no products of lower energy found

3 HfS2 + 4 Ac ⟶ 3 Hf + 2 Ac2S3
Formation energies (eV): HfS2 -5.339; Ac 0.000; Hf 0.000; Ac2S3 -12.433.
ΔE = 3×(0.000) + 2×(-12.433) − 3×(-5.339) − 4×(0.000) ≈ -8.85 ± 1.1 eV

CrCl3 + Tc: no products of lower energy found

TmCl3 + 3 Li ⟶ Tm + 3 LiCl
Formation energies (eV): TmCl3 -10.3943; Li 0.0000; Tm 0.0000; LiCl -4.2497.
ΔE = 1×(0.0000) + 3×(-4.2497) − 1×(-10.3943) − 3×(0.0000) ≈ -2.35 ± 0.14 eV

16 Cr2Se3 + 24 Pu ⟶ 23 Cr + 3 Cr3Se4 + 12 Pu2Se3
Formation energies (eV): Cr2Se3 -3.6175; Pu 0.0000; Cr 0.0000; Cr3Se4 -4.9372; Pu2Se3 -9.8590.
ΔE = 23×(0.0000) + 3×(-4.9372) + 12×(-9.8590) − 16×(-3.6175) − 24×(0.0000) ≈ -75.24 ± 1.5 eV

Crystal structures of MgTm2Se4 (±1.1 kcal/mol)

a) I-42d, 182.4 Å³ per formula unit, energy above the lowest 6.9 kcal/mol
   Tm: 6 Se at 2.79–2.85 Å
   Mg: 4 Se at 2.61 Å
   Se: 1 Mg at 2.61 Å, 3 Tm at 2.79–2.85 Å

b) Pnma, 175.7 Å³ per formula unit, energy above the lowest 10.4 kcal/mol
   Tm: 6 Se at 2.73–2.89 Å
   Mg: 5 Se at 2.66–2.72 Å
   Se: 0 to 3 Mg at 2.66–2.72 Å, 2 to 4 Tm at 2.73–2.89 Å

c) Pnma, 177.1 Å³ per formula unit, energy above the lowest 42.9 kcal/mol
   Tm: 6 to 7 Se at 2.64–3.13 Å
   Mg: 4 Se at 2.43–2.60 Å
   Se: 1 Mg at 2.43–2.60 Å, 2 to 4 Tm at 2.64–3.13 Å

d) Fd-3m, 189.2 Å³ per formula unit, energy above the lowest 0.0 kcal/mol
   Tm: 6 Se at 2.81 Å
   Mg: 4 Se at 2.59 Å
   Se: 1 Mg at 2.59 Å, 3 Tm at 2.81 Å

e) P-1, 199.7 Å³ per formula unit, energy above the lowest 33.0 kcal/mol
   Tm: 5 to 6 Se at 2.63–3.10 Å
   Mg: 4 to 5 Se at 2.47–2.91 Å
   Se: 2 to 3 Tm at 2.63–3.10 Å, 0 to 2 Mg at 2.47–2.91 Å

f) Pca2_1, 166.3 Å³ per formula unit, energy above the lowest 2.8 kcal/mol
   Tm: 6 to 7 Se at 2.74–3.05 Å
   Mg: 6 Se at 2.65–2.80 Å
   Se: 1 to 2 Mg at 2.65–2.80 Å, 3 to 4 Tm at 2.74–3.05 Å

Mixtures of solids and their lowest-energy products at 0 K

Tm2Se3 + 2 Hf -> Hf2Se + 2 TmSe
Formation energies (kcal/mol): Tm2Se3 -246; Hf 0; Hf2Se -70; TmSe -93.
ΔE = 1×(-70) + 2×(-93) − 1×(-246) − 2×(0) = -10 ± 6 kcal/mol

CeS2 + Tb2S3: no products of lower energy found

MoTe2 + Cr2Te3: no products of lower energy found